# Crystal structures (calculated, ±0.05 eV/atom)

### KNd3O6
Space group P1 (No. 1), 10 atoms in the conventional cell
Cell: a = 3.690 Å, b = 3.755 Å, c = 26.384 Å, α = 92.26 °, β = 90.07 °, γ = 119.43 °
K ×1 at 0.5616 0.1779 0.8505
Nd ×1 at 0.8671 0.7908 0.7435
Nd ×1 at 0.6138 0.2728 0.1047
Nd ×1 at 0.2670 0.5813 0.9904
O ×1 at 0.5326 0.1223 0.7171
O ×1 at 0.1095 0.2633 0.1582
O ×1 at 0.9395 0.9253 0.0460
O ×1 at 0.2960 0.6368 0.1299
O ×1 at 0.2214 0.4986 0.7982
O ×1 at 0.5916 0.2310 0.9614
Volume 318.1 Å³ per formula unit, formation energy -2.737 eV/atom

### Ta3Au
Space group Pm-3n (No. 223), 8 atoms in the conventional cell
Cell: a = 5.188 Å
Ta ×6 at 0.0000 0.7500 0.5000
Au ×2 at 0.5000 0.5000 0.5000
Volume 69.8 Å³ per formula unit, formation energy -0.078 eV/atom
Same arrangement of atoms: V3Al, V3Au, ZrMo3, Nb3Pb

### Ga8H102C32As16S36O3
Space group P1 (No. 1), 197 atoms in the conventional cell
Cell: a = 9.700 Å, b = 12.347 Å, c = 22.906 Å, α = 90.19 °, β = 90.08 °, γ = 90.01 °
Ga: neighbours 4 S at 2.23–2.32 Å
As: neighbours 2 C at 1.91 Å, 2 S at 2.09–2.20 Å
H: neighbours 0 to 1 C at 1.09 Å, 0 to 1 O at 0.96 Å
C: neighbours 3 H at 1.09 Å, 1 As at 1.91 Å
S: neighbours 0 to 1 As at 2.09–2.20 Å, 0 to 2 Ga at 2.23–2.32 Å
O: neighbours 2 H at 0.96 Å
Volume 2743.4 Å³ per formula unit, formation energy -0.263 eV/atom

### TlGaSe2
Space group I4/mcm (No. 140), 16 atoms in the conventional cell
Cell: a = 7.935 Å, c = 6.414 Å
Tl ×4 at 0.0000 0.0000 0.7500
Ga ×4 at 0.5000 0.0000 0.7500
Se ×8 at 0.6632 0.8368 0.5000
Volume 101.0 Å³ per formula unit, formation energy -0.657 eV/atom
Same arrangement of atoms: NaAlSe2, TlAlSe2, InGaSe2, Hf2SiH

---

# Crystal structures (±1.5 kcal/mol per atom)

K2ZnCl4
Space group Pna2_1 (No. 33), 28 atoms in the conventional cell
Cell: a = 8.807 Å, b = 12.479 Å, c = 7.048 Å
K ×4 at 0.9796 0.3195 0.7435; neighbours 8 Cl at 3.12–3.54 Å
K ×4 at 0.1159 0.9344 0.7419; neighbours 8 Cl at 3.07–3.76 Å
Zn ×4 at 0.2849 0.0738 0.2567; neighbours 4 Cl at 2.23–2.28 Å
Cl ×4 at 0.1707 0.1537 0.5076; neighbours 1 Zn at 2.26 Å, 4 K at 3.14–3.33 Å
Cl ×4 at 0.6878 0.5954 0.2647; neighbours 1 Zn at 2.28 Å, 5 K at 3.12–3.76 Å
Cl ×4 at 0.0377 0.4237 0.2824; neighbours 1 Zn at 2.23 Å, 3 K at 3.07–3.54 Å
Cl ×4 at 0.8168 0.8494 0.4970; neighbours 1 Zn at 2.25 Å, 4 K at 3.19–3.32 Å
Volume 193.6 Å³ per formula unit, formation energy −315 kcal/mol

ThNiSn
Space group F-43m (No. 216), 12 atoms in the conventional cell
Cell: a = 6.512 Å
Th ×4 at 0.5000 0.5000 0.5000; neighbours 4 Ni at 2.82 Å, 6 Sn at 3.26 Å, 12 Th at 4.60 Å
Ni ×4 at 0.2500 0.2500 0.7500; neighbours 4 Th at 2.82 Å, 4 Sn at 2.82 Å
Sn ×4 at 0.0000 0.0000 0.0000; neighbours 4 Ni at 2.82 Å, 6 Th at 3.26 Å
Volume 69.0 Å³ per formula unit, formation energy −55 kcal/mol
Same arrangement of atoms: CsRbP, HoAuPb, TmPdBi, YCdB

NdEuCrHfO6
Space group F-43m (No. 216), 40 atoms in the conventional cell
Cell: a = 7.914 Å
Nd ×4 at 0.2500 0.7500 0.2500; neighbours 12 O at 2.80 Å
Eu ×4 at 0.2500 0.7500 0.7500; neighbours 12 O at 2.80 Å
Hf ×4 at 0.0000 0.5000 0.0000; neighbours 6 O at 2.03 Å
Cr ×4 at 0.5000 0.0000 0.5000; neighbours 6 O at 1.93 Å
O ×24 at 0.2441 0.0000 0.0000; neighbours 1 Cr at 1.93 Å, 1 Hf at 2.03 Å, 2 Eu at 2.80 Å, 2 Nd at 2.80 Å
Volume 123.9 Å³ per formula unit, formation energy −762 kcal/mol
Same arrangement of atoms: SrInGaWO6, KSmHfZrO6, SrInNbVO6, NaSrCeWO6

CsGaO2
Space group Pbca (No. 61), 64 atoms in the conventional cell
Cell: a = 5.789 Å, b = 11.629 Å, c = 16.559 Å
Cs ×8 at 0.2919 0.7571 0.1870; neighbours 12 O at 3.10–4.02 Å
Cs ×8 at 0.2513 0.5084 0.0627; neighbours 12 O at 2.99–4.01 Å
Ga ×8 at 0.2541 0.5044 0.3121; neighbours 4 O at 1.84 Å
Ga ×8 at 0.2779 0.7570 0.4372; neighbours 4 O at 1.84 Å
O ×8 at 0.0406 0.9870 0.2279; neighbours 2 Ga at 1.84 Å, 6 Cs at 3.00–3.94 Å
O ×8 at 0.0624 0.7781 0.0151; neighbours 2 Ga at 1.84 Å, 6 Cs at 2.99–4.01 Å
O ×8 at 0.2973 0.6475 0.3574; neighbours 2 Ga at 1.84 Å, 6 Cs at 3.10–3.86 Å
O ×8 at 0.1939 0.8947 0.3901; neighbours 2 Ga at 1.84 Å, 6 Cs at 3.00–4.02 Å
Volume 69.7 Å³ per formula unit, formation energy −197 kcal/mol

MgZn5
Space group Amm2 (No. 38), 12 atoms in the conventional cell
Cell: a = 4.545 Å, b = 2.877 Å, c = 14.375 Å
Mg ×2 at 0.0000 0.0000 0.2215; neighbours 10 Zn at 2.80–2.86 Å, 2 Mg at 2.88 Å
Zn ×2 at 0.5000 0.0000 1.0000; neighbours 12 Zn at 2.74–2.88 Å
Zn ×2 at 0.5000 0.5000 0.1631; neighbours 8 Zn at 2.75–2.88 Å, 4 Mg at 2.82 Å
Zn ×2 at 0.5000 0.0000 0.3347; neighbours 10 Zn at 2.78–2.88 Å, 2 Mg at 2.80 Å
Zn ×2 at 0.0000 0.5000 0.3935; neighbours 10 Zn at 2.71–2.88 Å, 2 Mg at 2.86 Å
Zn ×2 at 0.0000 0.5000 0.0536; neighbours 10 Zn at 2.71–2.88 Å, 2 Mg at 2.81 Å
Volume 94.0 Å³ per formula unit, formation energy 1 kcal/mol

MgNiAs2O7
Space group P2_1/c (No. 14), 44 atoms in the conventional cell
Cell: a = 7.138 Å, b = 8.461 Å, c = 9.484 Å, β = 114.38 °
Mg ×4 at 0.7343 0.0677 0.1119; neighbours 6 O at 2.04–2.13 Å
Ni ×4 at 0.1913 0.9354 0.3227; neighbours 5 O at 1.96–2.05 Å
As ×4 at 0.5489 0.7646 0.2348; neighbours 4 O at 1.64–1.73 Å
As ×4 at 0.9742 0.7237 0.0367; neighbours 4 O at 1.66–1.72 Å
O ×4 at 0.1307 0.7394 0.9464; neighbours 1 As at 1.67 Å, 1 Ni at 2.04 Å, 1 Mg at 2.08 Å
O ×4 at 0.6133 0.5923 0.1890; neighbours 1 As at 1.64 Å, 1 Ni at 1.96 Å
O ×4 at 0.5183 0.9056 0.1050; neighbours 1 As at 1.66 Å, 2 Mg at 2.04–2.11 Å
O ×4 at 0.7374 0.8381 0.4048; neighbours 2 As at 1.72–1.73 Å
O ×4 at 0.0235 0.9256 0.6613; neighbours 1 As at 1.66 Å, 1 Ni at 1.99 Å, 1 Mg at 2.13 Å
O ×4 at 0.3505 0.7461 0.7848; neighbours 1 As at 1.67 Å, 1 Ni at 2.03 Å, 1 Mg at 2.07 Å
O ×4 at 0.9503 0.6033 0.6126; neighbours 1 As at 1.67 Å, 1 Ni at 2.05 Å, 1 Mg at 2.11 Å
Volume 130.4 Å³ per formula unit, formation energy −461 kcal/mol